Relaxed crystal structure (computed, from a machine-learned potential, ±0.7 kcal/mol per atom)

### Cs2NaAuBr6
Space group Fm-3m (No. 225), 40 atoms in the conventional cell
Cell: a = 10.869 Å
Cs ×8 at 0.2500 0.2500 0.7500; neighbours 12 Br at 3.84 Å
Na ×4 at 0.0000 0.5000 0.0000; neighbours 6 Br at 2.83 Å
Au ×4 at 0.0000 0.0000 0.0000; neighbours 6 Br at 2.60 Å
Br ×24 at 0.7396 0.5000 0.0000; neighbours 1 Au at 2.60 Å, 1 Na at 2.83 Å, 4 Cs at 3.84 Å
Volume 321.0 Å³ per formula unit, formation energy -267 kcal/mol